Crystal structures (calculated, from a machine-learned potential, ±0.05 eV per atom)

YPdBi
Space group F-43m (No. 216), 12 atoms in the conventional cell
Cell: a = 6.603 Å
Y ×4 at 0.0000 0.5000 0.0000; neighbours 4 Pd at 2.86 Å, 6 Bi at 3.30 Å, 12 Y at 4.67 Å
Bi ×4 at 0.0000 0.5000 0.5000; neighbours 4 Pd at 2.86 Å, 6 Y at 3.30 Å
Pd ×4 at 0.2500 0.2500 0.7500; neighbours 4 Y at 2.86 Å, 4 Bi at 2.86 Å
Volume 72.0 Å³ per formula unit, formation energy -3.23 eV per formula unit
Same arrangement of atoms: LuPtSb, ErPtSb, KOsSn, PrPdBi

---

Li2MnC2O6
Space group Fdd2 (No. 43), 88 atoms in the conventional cell
Cell: a = 11.298 Å, b = 16.515 Å, c = 5.295 Å
Li ×16 at 0.7732 0.0846 0.0886; neighbours 4 O at 1.93–2.10 Å
Mn ×8 at 0.5000 0.0000 0.3801; neighbours 6 O at 2.13–2.28 Å
C ×16 at 0.7011 0.0980 0.5564; neighbours 3 O at 1.28 Å
O ×16 at 0.6755 0.0245 0.5043; neighbours 1 C at 1.28 Å, 1 Li at 1.94 Å, 1 Mn at 2.13 Å
O ×16 at 0.9475 0.1242 0.0338; neighbours 1 C at 1.29 Å, 2 Li at 1.95–2.10 Å, 1 Mn at 2.28 Å
O ×16 at 0.9787 0.1022 0.6300; neighbours 1 C at 1.28 Å, 1 Li at 1.93 Å, 1 Mn at 2.16 Å
Volume 123.5 Å³ per formula unit, formation energy -21.49 eV per formula unit

---

Na4Co2C4SO16
Space group P1 (No. 1), 54 atoms in the conventional cell
Cell: a = 9.606 Å, b = 9.617 Å, c = 9.691 Å, α = 90.13 °, β = 119.17 °, γ = 119.57 °
Na ×1 at 0.2430 0.0949 0.9090; neighbours 6 O at 2.31–2.62 Å
Na ×1 at 0.8236 0.6887 0.9111; neighbours 6 O at 2.29–2.50 Å
Na ×1 at 0.1575 0.5396 0.9412; neighbours 6 O at 2.25–2.97 Å
Na ×1 at 0.6948 0.1172 0.4504; neighbours 7 O at 2.22–2.83 Å
Na ×1 at 0.2487 0.1012 0.3338; neighbours 6 O at 2.31–2.46 Å
Na ×1 at 0.2750 0.6870 0.3680; neighbours 6 O at 2.25–2.46 Å
Na ×1 at 0.7627 0.3520 0.0932; neighbours 6 O at 2.36–2.54 Å
Na ×1 at 0.6056 0.8928 0.0675; neighbours 5 O at 2.25–2.62 Å
Co ×1 at 0.5054 0.5055 0.5058; neighbours 6 O at 1.97–2.05 Å
Co ×1 at 0.0108 0.0027 0.5062; neighbours 6 O at 1.94–2.05 Å
Co ×1 at 0.0033 0.5090 0.5088; neighbours 6 O at 1.92–2.06 Å
Co ×1 at 0.5069 0.5078 0.0063; neighbours 6 O at 2.04–2.13 Å
C ×1 at 0.4356 0.2895 0.7168; neighbours 3 O at 1.28 Å
C ×1 at 0.9300 0.7181 0.6487; neighbours 3 O at 1.28 Å
C ×1 at 0.9343 0.7236 0.2861; neighbours 3 O at 1.27–1.29 Å
C ×1 at 0.5762 0.3628 0.2895; neighbours 3 O at 1.28 Å
C ×1 at 0.4217 0.6427 0.7169; neighbours 3 O at 1.27 Å
C ×1 at 0.0809 0.2894 0.7196; neighbours 3 O at 1.27–1.29 Å
C ×1 at 0.0727 0.2923 0.3612; neighbours 3 O at 1.28–1.29 Å
C ×1 at 0.5792 0.7271 0.2999; neighbours 3 O at 1.27–1.29 Å
S ×1 at 0.7692 0.1408 0.8719; neighbours 4 O at 1.45–1.50 Å
S ×1 at 0.2554 0.8793 0.1311; neighbours 4 O at 1.47 Å
O ×1 at 0.5622 0.4023 0.8609; neighbours 1 C at 1.28 Å, 1 Co at 2.13 Å, 2 Na at 2.39–2.47 Å
O ×1 at 0.9657 0.8654 0.6531; neighbours 1 C at 1.28 Å, 1 Co at 2.00 Å, 1 Na at 2.42 Å
O ×1 at 0.2935 0.1480 0.6950; neighbours 1 C at 1.28 Å, 1 Co at 2.02 Å, 1 Na at 2.35 Å
O ×1 at 0.7894 0.6072 0.6563; neighbours 1 C at 1.28 Å, 1 Co at 2.00 Å, 1 Na at 2.40 Å
O ×1 at 0.4517 0.3133 0.5931; neighbours 1 C at 1.29 Å, 1 Co at 1.97 Å, 1 Na at 2.36 Å
O ×1 at 0.9057 0.3219 0.9426; neighbours 1 S at 1.45 Å, 2 Na at 2.30–2.54 Å
O ×1 at 0.6442 0.0835 0.9316; neighbours 1 S at 1.45 Å, 2 Na at 2.25–2.40 Å
O ×1 at 0.0435 0.6853 0.6476; neighbours 1 C at 1.28 Å, 1 Co at 1.92 Å
O ×1 at 0.0529 0.8675 0.4021; neighbours 1 C at 1.29 Å, 1 Co at 1.95 Å, 1 Na at 2.46 Å
O ×1 at 0.4587 0.3648 0.3160; neighbours 1 C at 1.28 Å, 1 Co at 2.00 Å, 1 Na at 2.41 Å
O ×1 at 0.8645 0.0488 0.9020; neighbours 1 S at 1.50 Å
O ×1 at 0.6599 0.0781 0.6873; neighbours 1 S at 1.48 Å, 1 Na at 2.48 Å
O ×1 at 0.0329 0.3943 0.6828; neighbours 1 C at 1.29 Å, 1 Co at 2.00 Å, 2 Na at 2.25–2.65 Å
O ×1 at 0.4503 0.6530 0.8606; neighbours 1 C at 1.27 Å, 1 Co at 2.06 Å, 2 Na at 2.29–2.97 Å
O ×1 at 0.7193 0.3637 0.4076; neighbours 1 C at 1.29 Å, 1 Co at 1.99 Å, 1 Na at 2.32 Å
O ×1 at 0.7986 0.7013 0.1440; neighbours 1 C at 1.27 Å, 1 Co at 2.07 Å, 1 Na at 2.39 Å
O ×1 at 0.2794 0.6413 0.5975; neighbours 1 C at 1.28 Å, 1 Co at 1.96 Å, 1 Na at 2.25 Å
O ×1 at 0.2173 0.3217 0.8654; neighbours 1 C at 1.27 Å, 1 Co at 2.04 Å, 2 Na at 2.33–2.62 Å
O ×1 at 0.9621 0.6055 0.3139; neighbours 1 C at 1.29 Å, 1 Co at 2.06 Å, 2 Na at 2.36–2.46 Å
O ×1 at 0.5462 0.3514 0.1448; neighbours 1 C at 1.28 Å, 1 Co at 2.07 Å, 2 Na at 2.36–2.49 Å
O ×1 at 0.3743 0.9465 0.3155; neighbours 1 S at 1.48 Å, 3 Na at 2.23–2.38 Å
O ×1 at 0.1383 0.9495 0.0643; neighbours 1 S at 1.48 Å, 3 Na at 2.31–2.41 Å
O ×1 at 0.5393 0.6395 0.6915; neighbours 1 C at 1.28 Å, 1 Co at 2.00 Å, 1 Na at 2.29 Å
O ×1 at 0.9759 0.1466 0.6076; neighbours 1 C at 1.28 Å, 1 Co at 1.94 Å, 1 Na at 2.22 Å
O ×1 at 0.9473 0.3144 0.3542; neighbours 1 C at 1.29 Å, 1 Co at 2.06 Å, 2 Na at 2.44–2.83 Å
O ×1 at 0.1234 0.6941 0.0810; neighbours 1 S at 1.48 Å, 3 Na at 2.25–2.50 Å
O ×1 at 0.3794 0.9263 0.0691; neighbours 1 S at 1.47 Å, 2 Na at 2.36–2.62 Å
O ×1 at 0.5459 0.6943 0.4132; neighbours 1 C at 1.29 Å, 1 Co at 1.98 Å, 1 Na at 2.38 Å
O ×1 at 0.2174 0.4124 0.3653; neighbours 1 C at 1.28 Å, 1 Co at 2.05 Å, 1 Na at 2.41 Å
O ×1 at 0.7252 0.8741 0.3331; neighbours 1 C at 1.29 Å, 1 Co at 2.01 Å, 2 Na at 2.30–2.80 Å
O ×1 at 0.0444 0.1466 0.3548; neighbours 1 C at 1.28 Å, 1 Co at 2.05 Å, 1 Na at 2.31 Å
O ×1 at 0.4651 0.6236 0.1532; neighbours 1 C at 1.27 Å, 1 Co at 2.10 Å, 2 Na at 2.31–2.62 Å
Volume 322.1 Å³ per formula unit, formation energy -43.71 eV per formula unit